Na3ACl6, A = Nd, Sm, Dy and Er, space group Fm-3m (No. 225) (computed, machine-learned potential, ±0.7 kcal/mol per atom)

| compound | a (Å) | A–Cl distance (Å) | energy of formation (kcal/mol) |
| --- | --- | --- | --- |
| Na3NdCl6 | 10.630 | 2.67 | -495 |
| Na3SmCl6 | 10.576 | 2.65 | -496 |
| Na3DyCl6 | 10.472 | 2.60 | -502 |
| Na3ErCl6 | 10.429 | 2.58 | -505 |


Na3M, M = Mo, Tc, Ru and Rh, space group I4/mmm (No. 139) (±1.2 kcal/mol per atom)

compound,a (Å),c (Å),volume per formula unit (Å³),energy of formation (kcal/mol)
Na3Mo,4.915,9.780,118.1,100
Na3Tc,4.677,9.747,106.6,98
Na3Ru,4.539,9.224,95.0,86
Na3Rh,4.551,8.428,87.3,42


Na3T, T = Cr, Mo and W, space group I4/mmm (No. 139) (±5 kJ/mol per atom)

compound  a (Å)  c (Å)  formation energy (kJ/mol)
Na3Cr     4.949  9.627  197
Na3Mo     4.915  9.780  418
Na3W      4.875  9.615  534